# Crystal structure (computed, ±3 kJ/mol per atom)

### CuCrHfSe4
Space group Imma (No. 74), 28 atoms in the conventional cell
Cell: a = 7.529 Å, b = 7.529 Å, c = 10.579 Å
Hf ×4 at 0.2500 0.7500 0.2500
Cr ×4 at 0.0000 0.0000 0.5000
Cu ×4 at 0.5000 0.2500 0.3816
Se ×8 at 0.5000 0.9978 0.2422
Se ×8 at 0.2295 0.2500 0.5000
Volume 149.9 Å³ per formula unit, formation energy -673 kJ/mol


# Crystal structure (±0.03 eV per atom)

Cu3Cr4In2Se12
Space group C2/m (No. 12), 84 atoms in the conventional cell
Cell: a = 12.835 Å, b = 7.325 Å, c = 18.624 Å, β = 90.07 °
Cr ×4 at 0.3336 0.5000 0.1645
Cr ×4 at 0.2500 0.7500 0.5000
Cr ×8 at 0.0832 0.2506 0.1655
In ×4 at 0.1712 0.5000 0.3319
In ×2 at 0.5000 0.5000 0.0000
In ×2 at 0.5000 0.0000 0.5000
Cu ×4 at 0.1678 0.5000 0.9620
Cu ×4 at 0.0018 0.0000 0.6318
Cu ×4 at 0.3345 0.0000 0.2922
Se ×4 at 0.0013 0.0000 0.7605
Se ×4 at 0.3234 0.0000 0.4209
Se ×4 at 0.1670 0.5000 0.0906
Se ×4 at 0.3375 0.5000 0.9087
Se ×4 at 0.1690 0.0000 0.5747
Se ×4 at 0.0057 0.5000 0.2409
Se ×8 at 0.0809 0.2455 0.9085
Se ×8 at 0.4062 0.2548 0.5804
Se ×8 at 0.2485 0.7442 0.2384
Volume 437.7 Å³ per formula unit, formation energy -11.69 eV per formula unit